# Crystal structure (calculated, ±0.03 eV per atom)

CoEr2Te2S2O14
Space group P-1 (No. 2), 21 atoms in the conventional cell
Cell: a = 5.208 Å, b = 7.758 Å, c = 8.006 Å, α = 64.10 °, β = 72.93 °, γ = 85.33 °
Er ×2 at 0.9234 0.7489 0.9831; neighbours 8 O at 2.23–2.51 Å
Co ×1 at 0.0000 0.0000 0.5000; neighbours 6 O at 2.04–2.10 Å
Te ×2 at 0.4878 0.7254 0.6624; neighbours 3 O at 1.87–1.89 Å
S ×2 at 0.2406 0.7540 0.2505; neighbours 4 O at 1.46–1.49 Å
O ×2 at 0.1105 0.5915 0.2530; neighbours 1 S at 1.47 Å, 1 Er at 2.42 Å
O ×2 at 0.1305 0.7702 0.4331; neighbours 1 S at 1.46 Å, 1 Co at 2.09 Å
O ×2 at 0.5313 0.7330 0.2165; neighbours 1 S at 1.47 Å, 1 Er at 2.30 Å
O ×2 at 0.1799 0.9250 0.0873; neighbours 1 S at 1.49 Å, 2 Er at 2.39–2.51 Å
O ×2 at 0.2500 0.5580 0.8963; neighbours 1 Te at 1.87 Å, 2 Er at 2.29–2.32 Å
O ×2 at 0.7245 0.8057 0.7536; neighbours 1 Te at 1.87 Å, 1 Co at 2.10 Å, 1 Er at 2.23 Å
O ×2 at 0.2529 0.9224 0.6702; neighbours 1 Te at 1.89 Å, 1 Co at 2.04 Å, 1 Er at 2.44 Å
Volume 277.7 Å³ per formula unit, formation energy −44.92 eV per formula unit